Crystal structures (computed, machine-learned potential, ±0.03 eV/atom)

### MgTm4S7
Space group Cm (No. 8), 24 atoms in the conventional cell
Cell: a = 12.414 Å, b = 3.735 Å, c = 11.302 Å, β = 105.23 °
Tm ×2; neighbours 8 S at 2.67–3.57 Å
Tm ×2; neighbours 8 S at 2.66–3.62 Å
Tm ×2; neighbours 6 S at 2.61–2.68 Å
Tm ×2; neighbours 6 S at 2.62–2.72 Å
Mg ×2; neighbours 6 S at 2.52–2.64 Å
S ×2; neighbours 1 Mg at 2.64 Å, 4 Tm at 2.72–2.85 Å
S ×2; neighbours 2 Mg at 2.63 Å, 3 Tm at 2.67–2.81 Å
S ×2; neighbours 5 Tm at 2.68–2.95 Å
S ×2; neighbours 5 Tm at 2.68–3.03 Å
S ×2; neighbours 1 Mg at 2.52 Å, 3 Tm at 2.61–2.67 Å
S ×2; neighbours 4 Tm at 2.65–2.67 Å
S ×2; neighbours 2 Mg at 2.60 Å, 4 Tm at 2.62–3.62 Å
Volume 252.8 Å³ per formula unit, formation energy -2.248 eV/atom

---

### MgCo4Ti2O8
Space group Cm (No. 8), 30 atoms in the conventional cell
Cell: a = 10.241 Å, b = 5.842 Å, c = 6.229 Å, β = 123.43 °
Mg ×2; neighbours 4 O at 1.87–2.04 Å
Ti ×2; neighbours 6 O at 2.00–2.15 Å
Ti ×2; neighbours 6 O at 1.92–2.03 Å
Co ×2; neighbours 6 O at 2.13–2.33 Å, 1 Co at 2.28 Å
Co ×2; neighbours 4 O at 1.88–2.06 Å, 1 Co at 2.28 Å
Co ×4; neighbours 6 O at 1.98–2.20 Å
O ×4; neighbours 2 Ti at 2.03–2.13 Å, 3 Co at 2.06–2.19 Å
O ×2; neighbours 1 Ti at 2.00 Å, 4 Co at 2.04–2.24 Å
O ×2; neighbours 3 Co at 1.88–1.98 Å, 1 Ti at 1.92 Å
O ×2; neighbours 1 Mg at 1.87 Å, 1 Ti at 1.92 Å, 2 Co at 1.98 Å
O ×2; neighbours 1 Mg at 2.00 Å, 1 Ti at 2.00 Å, 3 Co at 2.13–2.33 Å
O ×4; neighbours 2 Ti at 2.02–2.15 Å, 1 Mg at 2.04 Å, 2 Co at 2.15–2.20 Å
Volume 155.5 Å³ per formula unit, formation energy -2.009 eV/atom

* * *

Crystal structures (±5 kJ/mol per atom)

### Ho3Zr
Space group Pm-3m (No. 221), 4 atoms in the conventional cell
Cell: a = 4.807 Å
Ho ×3 at 0.5000 0.0000 0.0000
Zr ×1 at 0.5000 0.5000 0.5000
Volume 111.1 Å³ per formula unit, formation energy 38 kJ/mol

### La4Se7S
Space group P1 (No. 1), 12 atoms in the conventional cell
Cell: a = 4.216 Å, b = 8.420 Å, c = 8.486 Å, α = 90.07 °, β = 90.01 °, γ = 90.07 °
La ×1 at 0.7265 0.6274 0.2826
La ×1 at 0.2152 0.8669 0.7220
La ×1 at 0.2845 0.3776 0.7227
La ×1 at 0.7776 0.1275 0.2738
Se ×1 at 0.6734 0.8825 0.9976
Se ×1 at 0.1792 0.6168 0.0036
Se ×1 at 0.3194 0.1148 0.0000
Se ×1 at 0.8242 0.3852 0.9974
Se ×1 at 0.2441 0.8749 0.3657
Se ×1 at 0.2572 0.3755 0.3658
Se ×1 at 0.7575 0.1253 0.6340
S ×1 at 0.7412 0.6257 0.6349
Volume 301.3 Å³ per formula unit, formation energy -2345 kJ/mol

### MgVGe2O6
Space group P2_1/c (No. 14), 40 atoms in the conventional cell
Cell: a = 9.768 Å, b = 9.027 Å, c = 5.340 Å, β = 104.26 °
Mg ×4 at 0.7421 0.5120 0.9478
V ×4 at 0.7459 0.3387 0.4568
Ge ×4 at 0.5591 0.6606 0.3334
Ge ×4 at 0.9565 0.6562 0.7560
O ×4 at 0.8868 0.7077 0.0225
O ×4 at 0.6125 0.6792 0.6794
O ×4 at 0.8717 0.0101 0.2009
O ×4 at 0.6404 0.9854 0.7288
O ×4 at 0.3755 0.6578 0.2575
O ×4 at 0.1390 0.6559 0.8294
Volume 114.1 Å³ per formula unit, formation energy -2208 kJ/mol

### KMg3AlH2Si3O12
Space group P1 (No. 1), 22 atoms in the conventional cell
Cell: a = 5.279 Å, b = 5.280 Å, c = 10.366 Å, α = 95.51 °, β = 95.40 °, γ = 119.98 °
K ×1 at 0.9891 0.9882 0.0166
Mg ×1 at 0.8286 0.1663 0.4937
Mg ×1 at 0.1619 0.8268 0.4946
Mg ×1 at 0.5046 0.5026 0.4943
Al ×1 at 0.7326 0.3987 0.2294
Si ×1 at 0.3974 0.7308 0.2258
Si ×1 at 0.2689 0.6003 0.7667
Si ×1 at 0.6004 0.2651 0.7666
H ×1 at 0.1010 0.0993 0.3082
H ×1 at 0.9002 0.9146 0.6981
O ×1 at 0.7966 0.4623 0.3994
O ×1 at 0.4573 0.7916 0.3874
O ×1 at 0.2139 0.5444 0.6107
O ×1 at 0.5392 0.2036 0.6105
O ×1 at 0.4556 0.4691 0.1713
O ×1 at 0.4663 0.4642 0.8263
O ×1 at 0.0575 0.6311 0.1705
O ×1 at 0.6176 0.0293 0.1707
O ×1 at 0.9565 0.4474 0.8252
O ×1 at 0.4511 0.9555 0.8273
O ×1 at 0.1321 0.1316 0.4021
O ×1 at 0.8715 0.8771 0.6044
Volume 245.7 Å³ per formula unit, formation energy -6259 kJ/mol